Mixtures of solids and their lowest-energy products at 0 K (computed)

Sm2O3 + Mn: no products of lower energy found
GdBr3 + 3 Li -> Gd + 3 LiBr   -223 ± 13 kJ/mol
5 TlBr + 2 Sm -> 4 Tl + TlSm2Br5   -708 ± 20 kJ/mol
Ag2Te + Bi2Te3: no products of lower energy found
CrN + Tb -> Cr + TbN   -236 ± 20 kJ/mol
CeSe2 + Ga2Se3: no products of lower energy found

---

Crystal structures of Sm2O3 (±7 meV/atom)

1) Pn-3m, 79.3 Å³ per formula unit, relative energy 378 meV/atom; a = 5.412 Å; origin choice 2
   Sm (0.500, 0.500, 0.000): 6 O at 2.34 Å
   O (0.250, 0.750, 0.750): 4 Sm at 2.34 Å

2) P-4m2, 82.1 Å³ per formula unit, relative energy 209 meV/atom; a = 3.830 Å, c = 5.599 Å
   Sm (0.500, 0.000, 0.782): 6 O at 2.27–2.48 Å
   O (0.000, 0.000, 0.000): 4 Sm at 2.27 Å
   O (0.500, 0.500, 0.000): 4 Sm at 2.27 Å
   O (0.000, 0.000, 0.500): 4 Sm at 2.48 Å

3) Ia-3, 80.1 Å³ per formula unit, relative energy 0 meV/atom; a = 10.863 Å
   Sm (0.500, 0.000, 0.500): 6 O at 2.34 Å
   Sm (0.250, 0.720, 0.500): 6 O at 2.30–2.39 Å
   O (0.400, 0.140, 0.371): 4 Sm at 2.30–2.39 Å

4) C2/m, 73.2 Å³ per formula unit, relative energy 17 meV/atom; a = 14.095 Å, b = 3.598 Å, c = 8.794 Å, β = 99.9 °
   Sm (0.033, 0.000, 0.313): 7 O at 2.24–3.14 Å
   Sm (0.310, 0.000, 0.362): 7 O at 2.28–2.74 Å
   Sm (0.365, 0.000, 0.011): 7 O at 2.29–2.63 Å
   O (0.000, 0.500, 0.500): 6 Sm at 2.54–2.74 Å
   O (0.027, 0.500, 0.157): 4 Sm at 2.26–2.42 Å
   O (0.204, 0.000, 0.126): 5 Sm at 2.29–3.14 Å
   O (0.175, 0.000, 0.473): 4 Sm at 2.24–2.30 Å
   O (0.129, 0.000, 0.786): 5 Sm at 2.30–2.53 Å

5) P-3m1, 71.6 Å³ per formula unit, relative energy 19 meV/atom; a = 3.753 Å, c = 5.868 Å
   Sm (0.667, 0.333, 0.754): 7 O at 2.26–2.60 Å
   O (0.667, 0.333, 0.353): 4 Sm at 2.26–2.36 Å
   O (0.000, 0.000, 0.000): 6 Sm at 2.60 Å

---

Sm2J2O7 in Fd-3m (No. 227): J = Ti, Zr and Hf (±0.7 kcal/mol per atom)

compound: Sm2Ti2O7, Sm2Zr2O7, Sm2Hf2O7
a (Å): 10.176, 10.567, 10.544
formation energy from the elements (kcal/mol): -915, -970, -984

---

Mixtures of solids and their lowest-energy products at 0 K

Sm2O3 + Rb: no products of lower energy found
LuI3 + Ir: no products of lower energy found